Polymorphs of C3F5 (computed, from a machine-learned potential, ±1.2 kcal/mol)

A) P-1, 93.9 Å³ per formula unit, relative energy 0.0 kcal/mol
   C: 1 to 2 F at 1.32–1.35 Å, 2 C at 1.33–1.55 Å
   F: 1 C at 1.32–1.35 Å
B) P2_1/c, 94.6 Å³ per formula unit, relative energy 0.0 kcal/mol
   C: 1 to 2 F at 1.32–1.35 Å, 2 C at 1.33–1.55 Å
   F: 1 C at 1.32–1.35 Å

---

Crystal structure (±0.03 eV/atom)

LiCSO3F3
Space group P2_1/c (No. 14), 36 atoms in the conventional cell
Cell: a = 9.964 Å, b = 4.999 Å, c = 9.485 Å, β = 92.43 °
Li ×4 at 0.8977 0.1132 0.4099; neighbours 4 O at 1.86–1.97 Å
C ×4 at 0.6556 0.7280 0.0941; neighbours 3 F at 1.32 Å, 1 S at 1.83 Å
S ×4 at 0.1803 0.1084 0.9100; neighbours 3 O at 1.43–1.46 Å, 1 C at 1.83 Å
O ×4 at 0.9088 0.8253 0.5513; neighbours 1 S at 1.46 Å, 2 Li at 1.97 Å
O ×4 at 0.8469 0.9881 0.2308; neighbours 1 S at 1.43 Å, 1 Li at 1.86 Å
O ×4 at 0.8022 0.4065 0.4830; neighbours 1 S at 1.44 Å, 1 Li at 1.90 Å
F ×4 at 0.3391 0.4720 0.8146; neighbours 1 C at 1.32 Å
F ×4 at 0.4363 0.4018 0.3687; neighbours 1 C at 1.32 Å
F ×4 at 0.3769 0.1331 0.5336; neighbours 1 C at 1.33 Å
Volume 118.0 Å³ per formula unit, formation energy -1.787 eV/atom

---

Polymorphs of CPF3 (±0.8 kcal/mol)

A) P2_1/c, 74.7 Å³ per formula unit, energy above the lowest 0.0 kcal/mol; a = 9.728 Å, b = 9.660 Å, c = 17.082 Å, β = 111.5 °
   P: 1 C at 1.89 Å, 2 P at 2.20–2.22 Å
   C: 3 F at 1.33 Å, 1 P at 1.89 Å
   F: 1 C at 1.33 Å

B) P4_2/nmc, 102.1 Å³ per formula unit, energy above the lowest 57.9 kcal/mol; a = 11.807 Å, c = 5.862 Å
   P: 2 F at 1.57 Å, 1 C at 1.80 Å
   C: 1 F at 1.31 Å, 1 P at 1.80 Å
   F: 0 to 1 C at 1.31 Å, 0 to 1 P at 1.57 Å

---

Crystal structures (±3 kJ/mol per atom)

### C2SeS2O7F6
Space group P2_1/c (No. 14), 72 atoms in the conventional cell
Cell: a = 12.486 Å, b = 5.016 Å, c = 19.158 Å, β = 124.62 °
C ×4 at 0.8480 0.7588 0.6177; neighbours 3 F at 1.32 Å, 1 S at 1.84 Å
C ×4 at 0.1606 0.3880 0.1287; neighbours 3 F at 1.32 Å, 1 S at 1.84 Å
Se ×4 at 0.5336 0.8201 0.3887; neighbours 3 O at 1.57–1.93 Å
S ×4 at 0.6771 0.7661 0.8092; neighbours 3 O at 1.42–1.54 Å, 1 C at 1.84 Å
S ×4 at 0.6771 0.7457 0.0824; neighbours 3 O at 1.42–1.54 Å, 1 C at 1.84 Å
O ×4 at 0.4150 0.0617 0.7397; neighbours 1 S at 1.42 Å
O ×4 at 0.3117 0.0068 0.2306; neighbours 1 S at 1.42 Å
O ×4 at 0.3342 0.3522 0.6178; neighbours 1 S at 1.54 Å, 1 Se at 1.93 Å
O ×4 at 0.3881 0.1315 0.0069; neighbours 1 S at 1.54 Å, 1 Se at 1.91 Å
O ×4 at 0.3317 0.0689 0.8654; neighbours 1 S at 1.42 Å
O ×4 at 0.6403 0.0258 0.5785; neighbours 1 S at 1.43 Å
O ×4 at 0.5876 0.3871 0.9131; neighbours 1 Se at 1.57 Å
F ×4 at 0.0815 0.3639 0.8056; neighbours 1 C at 1.32 Å
F ×4 at 0.1119 0.0138 0.8803; neighbours 1 C at 1.32 Å
F ×4 at 0.8594 0.9051 0.5648; neighbours 1 C at 1.32 Å
F ×4 at 0.1321 0.0275 0.6816; neighbours 1 C at 1.32 Å
F ×4 at 0.9263 0.7907 0.9235; neighbours 1 C at 1.32 Å
F ×4 at 0.1599 0.5908 0.0846; neighbours 1 C at 1.32 Å
Volume 246.8 Å³ per formula unit, formation energy -2319 kJ/mol

### C4Te2S3O6F9
Space group P2_1/c (No. 14), 96 atoms in the conventional cell
Cell: a = 7.922 Å, b = 12.342 Å, c = 16.270 Å, β = 108.41 °
Te ×4 at 0.9764 0.1262 0.9281; neighbours 2 Te at 2.66 Å
Te ×4 at 0.2347 0.9858 0.0038; neighbours 2 Te at 2.66 Å
C ×4 at 0.3797 0.5955 0.2596; neighbours 3 F at 1.32 Å, 1 S at 1.85 Å
C ×4 at 0.6331 0.7405 0.2304; neighbours 3 S at 1.70 Å
C ×4 at 0.6006 0.6353 0.0676; neighbours 3 F at 1.32 Å, 1 S at 1.89 Å
C ×4 at 0.9586 0.8335 0.3366; neighbours 3 F at 1.32 Å, 1 S at 1.85 Å
S ×4 at 0.5657 0.7647 0.1218; neighbours 2 O at 1.44 Å, 2 C at 1.70–1.89 Å
S ×4 at 0.8536 0.7103 0.2773; neighbours 2 O at 1.43 Å, 2 C at 1.71–1.85 Å
S ×4 at 0.4822 0.7308 0.2861; neighbours 2 O at 1.42 Å, 2 C at 1.72–1.85 Å
O ×4 at 0.9305 0.6996 0.2090; neighbours 1 S at 1.43 Å
O ×4 at 0.6738 0.8445 0.0979; neighbours 1 S at 1.44 Å
O ×4 at 0.3763 0.7796 0.0911; neighbours 1 S at 1.44 Å
O ×4 at 0.5768 0.7248 0.3766; neighbours 1 S at 1.43 Å
O ×4 at 0.3382 0.8045 0.2532; neighbours 1 S at 1.42 Å
O ×4 at 0.8809 0.6295 0.3428; neighbours 1 S at 1.43 Å
F ×4 at 0.6245 0.5534 0.1225; neighbours 1 C at 1.32 Å
F ×4 at 0.5033 0.5187 0.2791; neighbours 1 C at 1.33 Å
F ×4 at 0.2721 0.5804 0.3066; neighbours 1 C at 1.33 Å
F ×4 at 0.4556 0.6181 0.0015; neighbours 1 C at 1.32 Å
F ×4 at 0.7383 0.6436 0.0392; neighbours 1 C at 1.32 Å
F ×4 at 0.9585 0.9122 0.2814; neighbours 1 C at 1.32 Å
F ×4 at 0.2877 0.5882 0.1764; neighbours 1 C at 1.32 Å
F ×4 at 0.1246 0.8091 0.3820; neighbours 1 C at 1.32 Å
F ×4 at 0.8735 0.8667 0.3901; neighbours 1 C at 1.32 Å
Volume 377.3 Å³ per formula unit, formation energy -2668 kJ/mol

### ZnC2S2O6F6
Space group R-3 (No. 148), 51 atoms in the conventional cell
Cell: a = 4.923 Å, c = 30.812 Å
Zn ×3 at 0.6667 0.3333 0.3333; neighbours 6 O at 2.07 Å
C ×6 at 0.6667 0.3333 0.5559; neighbours 3 F at 1.32 Å, 1 S at 1.83 Å
S ×6 at 0.6667 0.3333 0.6153; neighbours 3 O at 1.45 Å, 1 C at 1.83 Å
O ×18 at 0.0328 0.3997 0.3734; neighbours 1 S at 1.45 Å, 1 Zn at 2.07 Å
F ×18 at 0.6909 0.5979 0.5416; neighbours 1 C at 1.32 Å
Volume 215.5 Å³ per formula unit, formation energy -2659 kJ/mol

### C3Sb2OF18
Space group P-1 (No. 2), 48 atoms in the conventional cell
Cell: a = 8.577 Å, b = 9.138 Å, c = 9.807 Å, α = 84.23 °, β = 79.57 °, γ = 68.13 °
Sb ×2 at 0.8048 0.8873 0.8912; neighbours 6 F at 1.83–2.04 Å
Sb ×2 at 0.2932 0.7363 0.8984; neighbours 6 F at 1.83–2.03 Å
C ×2 at 0.7162 0.8297 0.4488; neighbours 3 F at 1.32 Å, 1 C at 1.54 Å
C ×2 at 0.8610 0.7030 0.3611; neighbours 1 O at 1.17 Å, 1 F at 1.33 Å, 1 C at 1.54 Å
C ×2 at 0.2862 0.6636 0.4435; neighbours 4 F at 1.31 Å
O ×2 at 0.9030 0.5657 0.3799; neighbours 1 C at 1.17 Å
F ×2 at 0.7556 0.0423 0.0424; neighbours 2 Sb at 2.03 Å
F ×2 at 0.8865 0.7323 0.7636; neighbours 1 Sb at 1.83 Å
F ×2 at 0.7525 0.7626 0.0370; neighbours 1 Sb at 1.83 Å
F ×2 at 0.8893 0.0253 0.7832; neighbours 1 Sb at 1.84 Å
F ×2 at 0.5861 0.9895 0.8555; neighbours 1 Sb at 1.84 Å
F ×2 at 0.0371 0.8047 0.9551; neighbours 2 Sb at 2.03 Å
F ×2 at 0.2401 0.8403 0.7333; neighbours 1 Sb at 1.83 Å
F ×2 at 0.5213 0.7031 0.8571; neighbours 1 Sb at 1.84 Å
F ×2 at 0.3838 0.7412 0.3828; neighbours 1 C at 1.32 Å
F ×2 at 0.2985 0.6827 0.0834; neighbours 1 Sb at 1.84 Å
F ×2 at 0.2972 0.5450 0.8520; neighbours 1 Sb at 1.84 Å
F ×2 at 0.6411 0.7626 0.5513; neighbours 1 C at 1.32 Å
F ×2 at 0.6027 0.9173 0.3691; neighbours 1 C at 1.33 Å
F ×2 at 0.7761 0.9231 0.5011; neighbours 1 C at 1.33 Å
F ×2 at 0.9334 0.7725 0.2567; neighbours 1 C at 1.33 Å
F ×2 at 0.2891 0.5599 0.3587; neighbours 1 C at 1.31 Å
F ×2 at 0.3424 0.5908 0.5575; neighbours 1 C at 1.32 Å
F ×2 at 0.1292 0.7638 0.4756; neighbours 1 C at 1.32 Å
Volume 350.5 Å³ per formula unit, formation energy -4713 kJ/mol

---

### C3F5
Space group P-1 (No. 2), 64 atoms in the conventional cell
Cell: a = 7.183 Å, b = 9.605 Å, c = 11.878 Å, α = 66.52 °, β = 89.33 °, γ = 88.50 °
C ×2; neighbours 2 F at 1.33 Å, 2 C at 1.54 Å
C ×2; neighbours 2 F at 1.33 Å, 2 C at 1.54 Å
C ×2; neighbours 2 F at 1.34 Å, 2 C at 1.50–1.54 Å
C ×2; neighbours 1 F at 1.32 Å, 2 C at 1.33–1.50 Å
C ×2; neighbours 2 F at 1.34 Å, 2 C at 1.50–1.55 Å
C ×2; neighbours 1 F at 1.32 Å, 2 C at 1.33–1.50 Å
C ×2; neighbours 2 F at 1.33 Å, 2 C at 1.54 Å
C ×2; neighbours 2 F at 1.33 Å, 2 C at 1.54 Å
C ×2; neighbours 2 F at 1.34 Å, 2 C at 1.50–1.55 Å
C ×2; neighbours 1 F at 1.32 Å, 2 C at 1.33–1.50 Å
C ×2; neighbours 2 F at 1.34 Å, 2 C at 1.50–1.55 Å
C ×2; neighbours 1 F at 1.32 Å, 2 C at 1.33–1.50 Å
F ×2; neighbours 1 C at 1.32 Å
F ×2; neighbours 1 C at 1.35 Å
F ×2; neighbours 1 C at 1.34 Å
F ×2; neighbours 1 C at 1.33 Å
F ×2; neighbours 1 C at 1.34 Å
F ×2; neighbours 1 C at 1.32 Å
F ×2; neighbours 1 C at 1.35 Å
F ×2; neighbours 1 C at 1.34 Å
F ×2; neighbours 1 C at 1.34 Å
F ×2; neighbours 1 C at 1.33 Å
F ×2; neighbours 1 C at 1.32 Å
F ×2; neighbours 1 C at 1.35 Å
F ×2; neighbours 1 C at 1.34 Å
F ×2; neighbours 1 C at 1.34 Å
F ×2; neighbours 1 C at 1.33 Å
F ×2; neighbours 1 C at 1.32 Å
F ×2; neighbours 1 C at 1.35 Å
F ×2; neighbours 1 C at 1.34 Å
F ×2; neighbours 1 C at 1.35 Å
F ×2; neighbours 1 C at 1.33 Å
Volume 93.9 Å³ per formula unit, formation energy -1007 kJ/mol

---

### C2F
Space group R-3 (No. 148), 324 atoms in the conventional cell
Cell: a = 20.557 Å, c = 9.607 Å
C ×18; neighbours 3 C at 1.35–1.55 Å
C ×18; neighbours 3 F at 1.33 Å, 1 C at 1.53 Å
C ×18; neighbours 4 C at 1.52–1.54 Å
C ×18; neighbours 3 C at 1.37–1.54 Å
C ×18; neighbours 3 C at 1.39–1.45 Å
C ×18; neighbours 3 C at 1.37–1.53 Å
C ×18; neighbours 3 F at 1.33 Å, 1 C at 1.54 Å
C ×18; neighbours 3 C at 1.37–1.52 Å
C ×18; neighbours 3 C at 1.39–1.45 Å
C ×18; neighbours 3 C at 1.35–1.51 Å
C ×18; neighbours 3 C at 1.37–1.46 Å
C ×18; neighbours 4 C at 1.51–1.55 Å
F ×18; neighbours 1 C at 1.33 Å
F ×18; neighbours 1 C at 1.33 Å
F ×18; neighbours 1 C at 1.33 Å
F ×18; neighbours 1 C at 1.33 Å
F ×18; neighbours 1 C at 1.34 Å
F ×18; neighbours 1 C at 1.33 Å
Volume 32.6 Å³ per formula unit, formation energy -169 kJ/mol

---

Lowest-energy products of mixtures of solids, 0 K

CF4 + CuF2: no products of lower energy found

Sb2Se3 + 3 Ca → 2 Sb + 3 CaSe
Formation energies (kcal/mol): Sb2Se3 -32.1; Ca 0.0; Sb 0.0; CaSe -106.7.
ΔE = 2×(0.0) + 3×(-106.7) − 1×(-32.1) − 3×(0.0) ≈ -288 ± 7 kcal/mol

4 RhI3 + 3 Hf → 4 Rh + 3 HfI4
Formation energies (kcal/mol): RhI3 -31; Hf 0; Rh 0; HfI4 -119.
ΔE = 4×(0) + 3×(-119) − 4×(-31) − 3×(0) = -233 ± 9 kcal/mol

ThO2 + Sr: no products of lower energy found

Eu2O3 + Ir: no products of lower energy found

BaO + Mo: no products of lower energy found

SrBr2 + Hf: no products of lower energy found

WBr6 + AsBr3: no products of lower energy found

NaCl + TmCl3 → NaTmCl4
Formation energies (kcal/mol): NaCl -98.7; TmCl3 -239.7; NaTmCl4 -340.2.
ΔE = 1×(-340.2) − 1×(-98.7) − 1×(-239.7) ≈ -2 ± 1 kcal/mol

EuS + Y2S3: no products of lower energy found

---

Crystal structures (±0.7 kcal/mol per atom)

### C2O3F2
Space group P2_12_12_1 (No. 19), 56 atoms in the conventional cell
Cell: a = 6.457 Å, b = 6.931 Å, c = 15.821 Å
C ×4 at 0.7475 0.0652 0.6059; neighbours 2 O at 1.18–1.36 Å, 1 F at 1.31 Å
C ×4 at 0.0586 0.0774 0.5315; neighbours 2 O at 1.18–1.35 Å, 1 F at 1.31 Å
C ×4 at 0.8945 0.0346 0.8328; neighbours 2 O at 1.18–1.35 Å, 1 F at 1.31 Å
C ×4 at 0.2162 0.0495 0.7665; neighbours 2 O at 1.18–1.36 Å, 1 F at 1.30 Å
O ×4 at 0.3278 0.0222 0.2014; neighbours 1 C at 1.18 Å
O ×4 at 0.6867 0.0777 0.2879; neighbours 1 C at 1.18 Å
O ×4 at 0.4066 0.7562 0.0376; neighbours 1 C at 1.18 Å
O ×4 at 0.7393 0.7893 0.1438; neighbours 1 C at 1.18 Å
O ×4 at 0.4086 0.8990 0.3316; neighbours 2 C at 1.35 Å
O ×4 at 0.6098 0.0231 0.0563; neighbours 2 C at 1.35 Å
F ×4 at 0.5858 0.9521 0.6060; neighbours 1 C at 1.31 Å
F ×4 at 0.1808 0.9533 0.4944; neighbours 1 C at 1.31 Å
F ×4 at 0.8044 0.1195 0.8968; neighbours 1 C at 1.31 Å
F ×4 at 0.4032 0.0990 0.7889; neighbours 1 C at 1.30 Å
Volume 88.5 Å³ per formula unit, formation energy -237 kcal/mol

---

### C68OF20
Space group P-1 (No. 2), 178 atoms in the conventional cell
Cell: a = 10.075 Å, b = 12.223 Å, c = 16.661 Å, α = 79.62 °, β = 78.27 °, γ = 75.09 °
C: neighbours 1 to 4 C at 1.35–1.55 Å, 0 to 3 F at 1.32–1.35 Å, 0 to 1 O at 1.41–1.43 Å
O: neighbours 2 C at 1.41–1.43 Å
F: neighbours 1 C at 1.32–1.35 Å
Volume 961.7 Å³ per formula unit, formation energy -531 kcal/mol

---

### C2O3F6
Space group P-1 (No. 2), 22 atoms in the conventional cell
Cell: a = 4.737 Å, b = 7.349 Å, c = 7.850 Å, α = 79.27 °, β = 86.03 °, γ = 83.40 °
C ×2 at 0.1391 0.7669 0.1600; neighbours 3 F at 1.31 Å, 1 O at 1.39 Å
C ×2 at 0.5505 0.2648 0.3561; neighbours 3 F at 1.31 Å, 1 O at 1.39 Å
O ×2 at 0.1255 0.5964 0.2695; neighbours 1 C at 1.39 Å, 1 O at 1.43 Å
O ×2 at 0.2530 0.4579 0.1746; neighbours 2 O at 1.43 Å
O ×2 at 0.5419 0.4175 0.2221; neighbours 1 C at 1.39 Å, 1 O at 1.43 Å
F ×2 at 0.0130 0.8897 0.2499; neighbours 1 C at 1.31 Å
F ×2 at 0.0040 0.7759 0.0165; neighbours 1 C at 1.32 Å
F ×2 at 0.4040 0.8023 0.1158; neighbours 1 C at 1.32 Å
F ×2 at 0.8207 0.2266 0.3906; neighbours 1 C at 1.31 Å
F ×2 at 0.4559 0.1201 0.3095; neighbours 1 C at 1.32 Å
F ×2 at 0.3998 0.3020 0.4957; neighbours 1 C at 1.32 Å
Volume 133.2 Å³ per formula unit, formation energy -351 kcal/mol

---

Lowest-energy products of mixtures of solids, 0 K

CF4 + 2 Ca = C + 2 CaF2
Formation energies (kcal/mol): CF4 -230.2; Ca 0.0; C 0.0; CaF2 -294.6.
ΔE = 1×(0.0) + 2×(-294.6) − 1×(-230.2) − 2×(0.0) ≈ -359 ± 3 kcal/mol

Er2Se3 + Pm2Se3: no products of lower energy found

Nd2S3 + TiS2: no products of lower energy found

K2S + 2 Sb2S3 = K2Sb4S7
Formation energies (kcal/mol): K2S -87; Sb2S3 -35; K2Sb4S7 -194.
ΔE = 1×(-194) − 1×(-87) − 2×(-35) = -37 ± 7 kcal/mol